Relaxed crystal structures (calculated, from a machine-learned potential, ±0.05 eV/atom)

### Ce2ZrCo16
Space group P-3m1 (No. 164), 38 atoms in the conventional cell
Cell: a = 8.398 Å, c = 8.210 Å
Ce ×2 at 0.3333 0.6667 0.7302; neighbours 19 Co at 2.66–3.28 Å, 1 Zr at 3.13 Å, 3 Ce at 4.85 Å
Ce ×2 at 0.0000 0.0000 0.2508; neighbours 18 Co at 2.93–3.27 Å, 5 Ce at 4.09–4.85 Å
Zr ×2 at 0.6667 0.3333 0.8890; neighbours 13 Co at 2.43–2.76 Å, 1 Ce at 3.13 Å
Co ×12 at 0.3280 0.3662 0.2517; neighbours 10 Co at 2.42–3.40 Å, 1 Zr at 2.76 Å, 2 Ce at 2.93–3.00 Å
Co ×6 at 0.1661 0.8339 0.5128; neighbours 9 Co at 2.42–2.58 Å, 3 Ce at 3.02–3.23 Å
Co ×6 at 0.8376 0.1624 0.0252; neighbours 8 Co at 2.40–2.60 Å, 1 Zr at 2.73 Å, 3 Ce at 3.00–3.27 Å
Co ×3 at 0.5000 0.5000 0.5000; neighbours 10 Co at 2.42–2.54 Å, 2 Ce at 3.07 Å
Co ×3 at 0.5000 0.5000 0.0000; neighbours 8 Co at 2.45–2.46 Å, 2 Zr at 2.59 Å, 2 Ce at 3.28 Å
Co ×2 at 0.3333 0.6667 0.4064; neighbours 1 Zr at 2.43 Å, 12 Co at 2.54–2.81 Å, 1 Ce at 2.66 Å
Volume 250.7 Å³ per formula unit, formation energy -0.113 eV/atom
Same arrangement of atoms: Sm2HfCo16, Sm2ZrCo16, Ce2HfCo16

### Ce3Cr
Space group I4/mmm (No. 139), 8 atoms in the conventional cell
Cell: a = 4.669 Å, c = 9.857 Å
Ce ×4 at 0.5000 0.0000 0.7500; neighbours 14 Ce at 3.30–4.93 Å, 4 Cr at 3.39 Å
Ce ×2 at 0.5000 0.5000 0.0000; neighbours 4 Cr at 3.30 Å, 12 Ce at 3.39–4.67 Å
Cr ×2 at 0.5000 0.5000 0.5000; neighbours 12 Ce at 3.30–3.39 Å
Volume 107.4 Å³ per formula unit, formation energy 0.286 eV/atom
Same arrangement of atoms: MgPr3, La3Zn

### CeEu2CrO6
Space group Fm-3m (No. 225), 40 atoms in the conventional cell
Cell: a = 8.149 Å
Ce ×4 at 0.0000 0.0000 0.5000; neighbours 6 O at 2.17 Å
Eu ×8 at 0.7500 0.7500 0.7500; neighbours 12 O at 2.88 Å
Cr ×4 at 0.0000 0.5000 0.5000; neighbours 6 O at 1.90 Å
O ×24 at 0.7664 0.5000 0.5000; neighbours 1 Cr at 1.90 Å, 1 Ce at 2.17 Å, 4 Eu at 2.88 Å
Volume 135.3 Å³ per formula unit, formation energy -2.996 eV/atom
Same arrangement of atoms: Pb2OsMoO6, Sr2PrSbO6, Rb2KAsI6, Cs2AgAlCl6

Relaxed crystal structures (±0.05 eV per atom)

### SrLa2CeMn2Cr2O12
Space group P1 (No. 1), 20 atoms in the conventional cell
Cell: a = 5.424 Å, b = 5.489 Å, c = 9.326 Å, α = 74.37 °, β = 73.10 °, γ = 60.83 °
Sr ×1 at 0.8734 0.8771 0.3772
La ×1 at 0.3783 0.3687 0.8737
La ×1 at 0.1231 0.1224 0.6219
Ce ×1 at 0.6163 0.6348 0.1274
Mn ×1 at 0.2448 0.2580 0.2492
Mn ×1 at 0.4995 0.4994 0.4982
Cr ×1 at 0.7547 0.7417 0.7513
Cr ×1 at 0.9999 0.9987 0.0023
O ×1 at 0.9465 0.8050 0.8755
O ×1 at 0.4365 0.3361 0.3616
O ×1 at 0.6681 0.1157 0.6380
O ×1 at 0.1668 0.6324 0.1329
O ×1 at 0.1249 0.5701 0.6152
O ×1 at 0.5985 0.0923 0.1096
O ×1 at 0.8457 0.3558 0.8656
O ×1 at 0.3407 0.8949 0.3610
O ×1 at 0.3930 0.9042 0.8944
O ×1 at 0.8890 0.4093 0.3860
O ×1 at 0.5498 0.6749 0.6333
O ×1 at 0.0505 0.2085 0.1256
Volume 229.2 Å³ per formula unit, formation energy -59.62 eV per formula unit

### Mg6CeCr
Space group Amm2 (No. 38), 16 atoms in the conventional cell
Cell: a = 5.035 Å, b = 6.370 Å, c = 11.938 Å
Ce ×2 at 0.0000 0.5000 0.3092
Mg ×4 at 0.0000 0.7495 0.0724
Mg ×2 at 0.0000 0.0000 0.3475
Mg ×4 at 0.5000 0.2504 0.4306
Mg ×2 at 0.5000 0.0000 0.1856
Cr ×2 at 0.5000 0.5000 0.1519
Volume 191.5 Å³ per formula unit, formation energy 1.21 eV per formula unit

### Mg14CeCr
Space group P-6m2 (No. 187), 16 atoms in the conventional cell
Cell: a = 6.488 Å, c = 10.256 Å
Ce ×1 at 0.6667 0.3333 0.0000
Mg ×3 at 0.6841 0.8420 0.0000
Mg ×3 at 0.6620 0.8310 0.5000
Mg ×6 at 0.8316 0.1684 0.2615
Mg ×2 at 0.3333 0.6667 0.2367
Cr ×1 at 0.6667 0.3333 0.5000
Volume 373.9 Å³ per formula unit, formation energy 1.34 eV per formula unit

### Mg6CeCr
Space group Pmm2 (No. 25), 8 atoms in the conventional cell
Cell: a = 4.869 Å, b = 4.924 Å, c = 7.816 Å
Ce ×1 at 0.0000 0.5000 0.5131
Mg ×1 at 0.0000 0.5000 0.9902
Mg ×1 at 0.5000 0.5000 0.2282
Mg ×1 at 0.0000 0.0000 0.7690
Mg ×1 at 0.5000 0.0000 0.9815
Mg ×1 at 0.0000 0.0000 0.2343
Mg ×1 at 0.5000 0.0000 0.5159
Cr ×1 at 0.5000 0.5000 0.7678
Volume 187.4 Å³ per formula unit, formation energy 0.83 eV per formula unit

### Mg14CeCr
Space group Amm2 (No. 38), 32 atoms in the conventional cell
Cell: a = 10.326 Å, b = 6.302 Å, c = 11.440 Å
Ce ×2 at 0.5000 0.5000 0.6788
Mg ×2 at 0.0000 0.5000 0.6665
Mg ×2 at 0.0000 0.0000 0.6679
Mg ×4 at 0.5000 0.7581 0.4291
Mg ×4 at 0.0000 0.7457 0.4170
Mg ×8 at 0.2477 0.7521 0.5798
Mg ×4 at 0.2396 0.0000 0.3337
Mg ×4 at 0.2689 0.5000 0.3235
Cr ×2 at 0.5000 0.0000 0.6607
Volume 372.3 Å³ per formula unit, formation energy 1.21 eV per formula unit

### Ce3Cr10N11
Space group Fm-3m (No. 225), 192 atoms in the conventional cell
Cell: a = 12.783 Å
Ce ×24 at 0.8072 0.5000 0.0000
Cr ×32 at 0.5973 0.5973 0.0973
Cr ×48 at 0.6073 0.7500 0.2500
N ×48 at 0.0000 0.1722 0.1722
N ×32 at 0.8614 0.3614 0.8614
N ×4 at 0.0000 0.5000 0.0000
N ×4 at 0.5000 0.5000 0.0000
Volume 261.1 Å³ per formula unit, formation energy -19.03 eV per formula unit

### CeCrO3
Space group Pnma (No. 62), 20 atoms in the conventional cell
Cell: a = 5.489 Å, b = 7.708 Å, c = 5.445 Å
Ce ×4 at 0.5401 0.2500 0.4924
Cr ×4 at 0.5000 0.0000 0.0000
O ×4 at 0.5163 0.7500 0.0767
O ×8 at 0.7111 0.5407 0.7106
Volume 57.6 Å³ per formula unit, formation energy -15.88 eV per formula unit

### SrCeCrSnO6
Space group F-43m (No. 216), 40 atoms in the conventional cell
Cell: a = 7.881 Å
Sr ×4 at 0.2500 0.2500 0.7500
Ce ×4 at 0.7500 0.7500 0.2500
Cr ×4 at 0.0000 0.5000 0.0000
Sn ×4 at 0.0000 0.0000 0.0000
O ×24 at 0.7463 0.0000 0.0000
Volume 122.4 Å³ per formula unit, formation energy -27.90 eV per formula unit